# Relaxed crystal structures (computed, machine-learned potential, ±0.05 eV per atom)

### Li2MnFeB2O6
Space group P-1 (No. 2), 24 atoms in the conventional cell
Cell: a = 5.184 Å, b = 5.858 Å, c = 8.844 Å, α = 102.89 °, β = 90.87 °, γ = 114.10 °
Li ×2 at 0.3343 0.3188 0.7151; neighbours 4 O at 1.89–2.03 Å
Li ×2 at 0.8439 0.3259 0.2182; neighbours 4 O at 1.90–2.00 Å
Mn ×2 at 0.7052 0.7605 0.9536; neighbours 5 O at 2.05–2.29 Å
Fe ×2 at 0.7924 0.2378 0.5381; neighbours 5 O at 1.98–2.34 Å
B ×2 at 0.3076 0.2578 0.3856; neighbours 3 O at 1.37–1.39 Å
B ×2 at 0.8021 0.2607 0.8797; neighbours 3 O at 1.37–1.39 Å
O ×2 at 0.3770 0.1735 0.5087; neighbours 1 B at 1.39 Å, 1 Li at 1.89 Å, 2 Fe at 2.03–2.14 Å
O ×2 at 0.4788 0.2955 0.2690; neighbours 1 B at 1.37 Å, 2 Li at 1.90–2.03 Å, 1 Mn at 2.07 Å
O ×2 at 0.5727 0.3239 0.8827; neighbours 1 B at 1.38 Å, 1 Li at 1.90 Å, 2 Mn at 2.05–2.29 Å
O ×2 at 0.0745 0.3169 0.3876; neighbours 1 B at 1.39 Å, 1 Li at 1.93 Å, 2 Fe at 1.98–2.34 Å
O ×2 at 0.8692 0.1766 0.0039; neighbours 1 B at 1.39 Å, 1 Li at 1.93 Å, 2 Mn at 2.10–2.16 Å
O ×2 at 0.9694 0.2924 0.7611; neighbours 1 B at 1.37 Å, 2 Li at 1.89–2.00 Å, 1 Fe at 2.06 Å
Volume 118.6 Å³ per formula unit, formation energy -28.36 eV per formula unit

### Mg2Al2H4SiO9
Space group P2_1 (No. 4), 36 atoms in the conventional cell
Cell: a = 5.265 Å, b = 13.980 Å, c = 5.267 Å, β = 119.92 °
Mg ×2 at 0.6769 0.7365 0.6756; neighbours 6 O at 2.05–2.14 Å
Mg ×2 at 0.3463 0.7366 0.0045; neighbours 6 O at 2.05–2.14 Å
Al ×2 at 0.3387 0.5404 0.6739; neighbours 4 O at 1.74 Å
Al ×2 at 0.0198 0.7350 0.3479; neighbours 6 O at 1.88–1.97 Å
Si ×2 at 0.0088 0.5389 0.0167; neighbours 4 O at 1.61–1.65 Å
H ×2 at 0.3098 0.8747 0.3192; neighbours 1 O at 0.97 Å
H ×2 at 0.2797 0.3738 0.9592; neighbours 1 O at 0.97 Å
H ×2 at 0.2925 0.0950 0.6562; neighbours 1 O at 0.96 Å
H ×2 at 0.0031 0.3746 0.3476; neighbours 1 O at 0.98 Å
O ×2 at 0.7028 0.6639 0.3419; neighbours 1 H at 0.96 Å, 1 Al at 1.93 Å, 2 Mg at 2.09 Å
O ×2 at 0.9863 0.1569 0.9666; neighbours 1 Si at 1.65 Å, 1 Al at 1.97 Å, 2 Mg at 2.14 Å
O ×2 at 0.2898 0.3042 0.9628; neighbours 1 H at 0.97 Å, 1 Al at 1.90 Å, 2 Mg at 2.05 Å
O ×2 at 0.3107 0.0021 0.2306; neighbours 1 Si at 1.61 Å, 1 Al at 1.74 Å
O ×2 at 0.9898 0.3050 0.3469; neighbours 1 H at 0.98 Å, 1 Al at 1.90 Å, 2 Mg at 2.05 Å
O ×2 at 0.3236 0.6649 0.6520; neighbours 2 Al at 1.74–1.88 Å, 2 Mg at 2.06 Å
O ×2 at 0.7509 0.0021 0.0662; neighbours 1 Si at 1.61 Å, 1 Al at 1.74 Å
O ×2 at 0.6785 0.3054 0.6632; neighbours 1 H at 0.97 Å, 1 Al at 1.89 Å, 2 Mg at 2.06 Å
O ×2 at 0.0832 0.4960 0.3313; neighbours 1 Si at 1.62 Å, 1 Al at 1.74 Å
Volume 168.0 Å³ per formula unit, formation energy -47.68 eV per formula unit

### Mo3Te2Se4
Space group P-6m2 (No. 187), 9 atoms in the conventional cell
Cell: a = 3.350 Å, c = 29.705 Å
Te ×2 at 0.0000 0.0000 0.5628; neighbours 3 Mo at 2.69 Å
Mo ×2 at 0.0000 0.0000 0.2724; neighbours 6 Se at 2.54 Å
Mo ×1 at 0.3333 0.6667 0.5000; neighbours 6 Te at 2.69 Å, 6 Mo at 3.35 Å
Se ×2 at 0.3333 0.6667 0.2172; neighbours 3 Mo at 2.54 Å
Se ×2 at 0.3333 0.6667 0.6724; neighbours 3 Mo at 2.54 Å
Volume 288.7 Å³ per formula unit, formation energy -5.10 eV per formula unit